Mg2Ge polymorphs (calculated, from a machine-learned potential, ±0.5 kcal/mol)

a) Fd-3m, 63.5 Å³ per formula unit, energy above the lowest 39.7 kcal/mol
   Mg: 6 Mg at 2.82 Å

b) P6_3/mmc, 57.6 Å³ per formula unit, energy above the lowest 13.5 kcal/mol
   Mg: 6 Ge at 3.09 Å, 8 Mg at 3.09 Å
   Mg: 5 Ge at 2.68–3.10 Å, 6 Mg at 3.09 Å
   Ge: 11 Mg at 2.68–3.10 Å

c) Fm-3m, 64.3 Å³ per formula unit, energy above the lowest 0.0 kcal/mol
   Mg: 4 Ge at 2.75 Å, 6 Mg at 3.18 Å
   Ge: 8 Mg at 2.75 Å

---

Mg2GeO4 polymorphs (±7 meV/atom)

1) Pnma, 75.3 Å³ per formula unit, relative energy 24 meV/atom; a = 10.252 Å, b = 6.002 Å, c = 4.893 Å
   Mg (0.500, 0.500, 0.500): 6 O at 2.05–2.14 Å
   Mg (0.724, 0.250, 0.993): 6 O at 2.04–2.23 Å
   Ge (0.405, 0.250, 0.064): 4 O at 1.72–1.78 Å
   O (0.165, 0.979, 0.733): 1 Ge at 1.76 Å, 3 Mg at 2.06–2.23 Å
   O (0.560, 0.250, 0.228): 1 Ge at 1.78 Å, 3 Mg at 2.04–2.10 Å
   O (0.408, 0.250, 0.712): 1 Ge at 1.72 Å, 3 Mg at 2.05–2.13 Å

2) Fd-3m, 69.2 Å³ per formula unit, relative energy 0 meV/atom; a = 8.210 Å; origin choice 2
   Mg (0.000, 0.500, 0.500): 6 O at 2.06 Å
   Ge (0.125, 0.625, 0.125): 4 O at 1.77 Å
   O (0.000, 0.500, 0.250): 1 Ge at 1.77 Å, 3 Mg at 2.06 Å

---

Mg2In polymorphs (±1.9 kJ/mol)

a) P-62m, 67.4 Å³ per formula unit, energy above the lowest 0.0 kJ/mol; a = 8.235 Å, c = 3.443 Å
   Mg (0.290, 0.000, 0.500): 4 In at 2.94 Å, 8 Mg at 3.27–3.44 Å
   Mg (0.629, 0.000, 0.000): 5 In at 3.06–3.12 Å, 8 Mg at 3.27–3.44 Å
   In (0.000, 0.000, 0.000): 9 Mg at 2.94–3.06 Å, 2 In at 3.44 Å
   In (0.333, 0.667, 0.500): 9 Mg at 2.94–3.12 Å, 2 In at 3.44 Å

b) Cmcm, 67.2 Å³ per formula unit, energy above the lowest 8.4 kJ/mol; a = 3.363 Å, b = 15.787 Å, c = 5.063 Å
   Mg (0.500, 0.725, 0.250): 4 In at 3.08–3.11 Å, 8 Mg at 3.13–3.36 Å
   Mg (0.000, 0.558, 0.250): 6 Mg at 3.12–3.36 Å, 6 In at 3.15 Å
   In (0.000, 0.889, 0.250): 10 Mg at 3.08–3.15 Å, 2 In at 3.36 Å

---

Mg2IrCd polymorphs (±3 kJ/mol)

a) P4/mmm, 66.7 Å³ per formula unit, relative energy 12.5 kJ/mol; a = 4.511 Å, c = 3.278 Å
   Mg (0.000, 0.500, 0.500): 4 Cd at 2.79 Å, 4 Ir at 2.79 Å, 6 Mg at 3.19–3.28 Å
   Cd (0.500, 0.500, 0.000): 8 Mg at 2.79 Å, 4 Ir at 3.19 Å, 2 Cd at 3.28 Å
   Ir (0.000, 0.000, 0.000): 8 Mg at 2.79 Å, 4 Cd at 3.19 Å, 2 Ir at 3.28 Å

b) Fm-3m, 66.8 Å³ per formula unit, relative energy 0.0 kJ/mol; a = 6.441 Å
   Mg (0.750, 0.250, 0.250): 4 Ir at 2.79 Å, 4 Cd at 2.79 Å, 6 Mg at 3.22 Å
   Cd (0.500, 0.500, 0.500): 8 Mg at 2.79 Å, 6 Ir at 3.22 Å
   Ir (0.500, 0.000, 0.500): 8 Mg at 2.79 Å, 6 Cd at 3.22 Å

---

Mg2Mn2O5 polymorphs (±7 meV/atom)

A) Pbam, 96.8 Å³ per formula unit, energy above the lowest 104 meV/atom; a = 5.250 Å, b = 10.161 Å, c = 3.630 Å
   Mg (0.772, 0.897, 0.500): 6 O at 2.03–2.53 Å
   Mn (0.730, 0.629, 0.000): 5 O at 1.86–2.04 Å
   O (0.000, 0.500, 0.000): 2 Mn at 1.94 Å, 4 Mg at 2.53 Å
   O (0.624, 0.315, 0.000): 2 Mn at 1.94–2.04 Å, 2 Mg at 2.07 Å
   O (0.817, 0.096, 0.500): 2 Mn at 1.86 Å, 2 Mg at 2.03–2.16 Å

B) Ima2, 93.3 Å³ per formula unit, energy above the lowest 0 meV/atom; a = 14.025 Å, b = 5.126 Å, c = 5.192 Å
   Mg (0.620, 0.502, 0.031): 5 O at 1.95–2.23 Å
   Mn (0.000, 0.000, 0.977): 6 O at 1.88–1.97 Å
   Mn (0.750, 0.480, 0.551): 4 O at 2.04–2.05 Å
   O (0.956, 0.268, 0.732): 2 Mn at 1.88–1.97 Å, 2 Mg at 2.03–2.23 Å
   O (0.624, 0.630, 0.421): 2 Mn at 1.89–2.04 Å, 2 Mg at 1.97–2.13 Å
   O (0.750, 0.403, 0.939): 2 Mg at 1.95 Å, 2 Mn at 2.05 Å

---

Mg2MoWO6 polymorphs

1) P2_1/c, 105.6 Å³ per formula unit, relative energy 23 meV/atom; a = 5.208 Å, b = 5.339 Å, c = 9.188 Å, β = 124.2 °
   Mg (0.264, 0.539, 0.256): 5 O at 2.02–2.56 Å
   Mo (0.500, 0.500, 0.000): 6 O at 2.07–2.11 Å
   W (0.000, 0.500, 0.500): 6 O at 1.93–2.02 Å
   O (0.088, 0.816, 0.424): 1 W at 1.98 Å, 1 Mg at 2.03 Å, 1 Mo at 2.09 Å
   O (0.740, 0.666, 0.557): 1 W at 1.93 Å, 2 Mg at 2.05–2.56 Å, 1 Mo at 2.07 Å
   O (0.370, 0.909, 0.243): 2 Mg at 2.02–2.07 Å, 1 W at 2.02 Å, 1 Mo at 2.11 Å
2) R3, 107.8 Å³ per formula unit, relative energy 0 meV/atom; a = 5.167 Å, c = 13.994 Å
   Mg (0.667, 0.333, 0.105): 6 O at 2.04–2.21 Å
   Mg (0.000, 0.000, 0.271): 6 O at 2.00–2.24 Å
   Mo (0.333, 0.667, 0.143): 6 O at 2.07–2.10 Å
   W (0.667, 0.333, 0.309): 6 O at 1.95–2.00 Å
   O (0.375, 0.344, 0.218): 1 W at 2.00 Å, 2 Mg at 2.00–2.21 Å, 1 Mo at 2.07 Å
   O (0.307, 0.968, 0.048): 1 W at 1.95 Å, 2 Mg at 2.04–2.24 Å, 1 Mo at 2.10 Å